Crystal structures (computed, machine-learned potential, ±0.03 eV per atom)

### CoBiAsO5
Space group P-1 (No. 2), 16 atoms in the conventional cell
Cell: a = 5.231 Å, b = 6.763 Å, c = 6.825 Å, α = 110.29 °, β = 108.45 °, γ = 95.80 °
Co ×2 at 0.6695 0.6329 0.2731; neighbours 6 O at 2.04–2.20 Å
Bi ×2 at 0.9134 0.2392 0.9737; neighbours 5 O at 2.09–2.39 Å
As ×2 at 0.3456 0.8167 0.6135; neighbours 4 O at 1.67–1.70 Å
O ×2 at 0.6358 0.7576 0.5801; neighbours 1 As at 1.67 Å, 1 Co at 2.04 Å
O ×2 at 0.0867 0.7796 0.3720; neighbours 1 As at 1.69 Å, 1 Co at 2.09 Å, 1 Bi at 2.32 Å
O ×2 at 0.2689 0.5038 0.0472; neighbours 2 Co at 2.04–2.20 Å, 2 Bi at 2.09–2.24 Å
O ×2 at 0.4248 0.0812 0.7939; neighbours 1 As at 1.70 Å, 1 Co at 2.20 Å, 1 Bi at 2.39 Å
O ×2 at 0.2268 0.6559 0.7235; neighbours 1 As at 1.69 Å, 1 Co at 2.08 Å, 1 Bi at 2.31 Å
Volume 104.4 Å³ per formula unit, formation energy -11.52 eV per formula unit

### CuFeBi2As2O12
Space group P-1 (No. 2), 18 atoms in the conventional cell
Cell: a = 4.426 Å, b = 6.165 Å, c = 8.828 Å, α = 92.14 °, β = 101.63 °, γ = 100.24 °
Fe ×1 at 0.0000 0.0000 0.0000; neighbours 6 O at 1.78–1.89 Å
Cu ×1 at 0.0000 0.5000 0.0000; neighbours 6 O at 1.88–2.44 Å
Bi ×2 at 0.8296 0.6895 0.5997; neighbours 8 O at 2.12–2.90 Å
As ×2 at 0.5195 0.8209 0.2143; neighbours 4 O at 1.66–1.70 Å
O ×2 at 0.2675 0.5745 0.1962; neighbours 1 As at 1.70 Å, 1 Cu at 1.88 Å, 1 Bi at 2.52 Å
O ×2 at 0.7361 0.7857 0.0811; neighbours 1 As at 1.69 Å, 1 Fe at 1.87 Å, 1 Cu at 2.44 Å
O ×2 at 0.7558 0.8863 0.3882; neighbours 1 As at 1.66 Å, 2 Bi at 2.26–2.90 Å
O ×2 at 0.1331 0.7727 0.9231; neighbours 1 Fe at 1.78 Å, 1 Cu at 1.88 Å, 1 Bi at 2.88 Å
O ×2 at 0.7041 0.3953 0.4503; neighbours 3 Bi at 2.12–2.34 Å
O ×2 at 0.3110 0.0273 0.1849; neighbours 1 As at 1.70 Å, 1 Fe at 1.89 Å, 1 Bi at 2.77 Å
Volume 231.6 Å³ per formula unit, formation energy -20.83 eV per formula unit

### MgBiAsO5
Space group P2_12_12_1 (No. 19), 32 atoms in the conventional cell
Cell: a = 7.075 Å, b = 7.893 Å, c = 8.741 Å
Mg ×4 at 0.0938 0.2320 0.4456; neighbours 5 O at 1.96–2.12 Å
Bi ×4 at 0.1467 0.4879 0.8302; neighbours 5 O at 2.04–2.62 Å
As ×4 at 0.6573 0.3860 0.9202; neighbours 4 O at 1.66–1.68 Å
O ×4 at 0.4637 0.5082 0.9043; neighbours 1 As at 1.68 Å, 1 Mg at 2.12 Å, 1 Bi at 2.34 Å
O ×4 at 0.8453 0.5154 0.9383; neighbours 1 As at 1.68 Å, 1 Mg at 2.03 Å, 1 Bi at 2.34 Å
O ×4 at 0.6365 0.2708 0.0812; neighbours 1 As at 1.68 Å, 1 Bi at 2.18 Å
O ×4 at 0.6899 0.2668 0.7662; neighbours 1 As at 1.66 Å, 1 Mg at 1.97 Å, 1 Bi at 2.62 Å
O ×4 at 0.3371 0.3442 0.5068; neighbours 2 Mg at 1.96–2.01 Å, 1 Bi at 2.04 Å
Volume 122.0 Å³ per formula unit, formation energy -14.69 eV per formula unit

---

### MgBi12AsO20
Space group P1 (No. 1), 34 atoms in the conventional cell
Cell: a = 8.897 Å, b = 8.906 Å, c = 9.112 Å, α = 108.67 °, β = 110.34 °, γ = 108.33 °
Mg ×1 at 0.9873 0.3983 0.9970; neighbours 5 O at 1.95–2.08 Å
Bi ×1 at 0.1330 0.8568 0.6355; neighbours 5 O at 2.15–2.87 Å
Bi ×1 at 0.5238 0.3191 0.2077; neighbours 3 O at 2.08–2.13 Å
Bi ×1 at 0.8413 0.6482 0.1656; neighbours 5 O at 2.11–2.91 Å
Bi ×1 at 0.6775 0.8336 0.5083; neighbours 4 O at 2.32–2.82 Å
Bi ×1 at 0.2785 0.7971 0.1344; neighbours 5 O at 2.07–2.67 Å
Bi ×1 at 0.2946 0.5655 0.3982; neighbours 4 O at 2.20–2.74 Å
Bi ×1 at 0.8385 0.4986 0.6949; neighbours 4 O at 2.08–2.47 Å
Bi ×1 at 0.3461 0.2032 0.5004; neighbours 5 O at 2.12–2.90 Å
Bi ×1 at 0.6145 0.1052 0.8319; neighbours 6 O at 2.10–2.92 Å
Bi ×1 at 0.4996 0.7251 0.8837; neighbours 6 O at 2.10–2.82 Å
Bi ×1 at 0.1788 0.2956 0.7905; neighbours 5 O at 2.10–2.92 Å
Bi ×1 at 0.8179 0.1131 0.3154; neighbours 5 O at 2.09–2.84 Å
As ×1 at 0.9829 0.9888 0.9906; neighbours 4 O at 1.68–1.70 Å
O ×1 at 0.0278 0.0361 0.5668; neighbours 4 Bi at 2.10–2.84 Å
O ×1 at 0.7300 0.5933 0.3526; neighbours 3 Bi at 2.12–2.44 Å
O ×1 at 0.9891 0.9986 0.1817; neighbours 1 As at 1.70 Å, 3 Bi at 2.51–2.91 Å
O ×1 at 0.1101 0.7595 0.3752; neighbours 3 Bi at 2.11–2.74 Å
O ×1 at 0.3907 0.7994 0.6915; neighbours 4 Bi at 2.10–2.44 Å
O ×1 at 0.7805 0.8125 0.8126; neighbours 1 As at 1.70 Å, 2 Bi at 2.69–2.74 Å
O ×1 at 0.1632 0.9711 0.9815; neighbours 1 As at 1.69 Å, 2 Bi at 2.60–2.87 Å
O ×1 at 0.8004 0.3784 0.0795; neighbours 1 Mg at 2.03 Å, 2 Bi at 2.14–2.26 Å
O ×1 at 0.9827 0.6273 0.9948; neighbours 1 Mg at 2.06 Å, 3 Bi at 2.18–2.32 Å
O ×1 at 0.2526 0.5515 0.1400; neighbours 1 Mg at 1.96 Å, 2 Bi at 2.15–2.20 Å
O ×1 at 0.6242 0.8616 0.2525; neighbours 4 Bi at 2.09–2.82 Å
O ×1 at 0.6187 0.3608 0.7181; neighbours 3 Bi at 2.08–2.78 Å
O ×1 at 0.3689 0.1163 0.7683; neighbours 4 Bi at 2.10–2.75 Å
O ×1 at 0.6243 0.0233 0.0399; neighbours 3 Bi at 2.18–2.22 Å
O ×1 at 0.4084 0.3656 0.3764; neighbours 3 Bi at 2.13–2.30 Å
O ×1 at 0.2532 0.6672 0.8867; neighbours 3 Bi at 2.07–2.92 Å
O ×1 at 0.9937 0.1766 0.9801; neighbours 1 As at 1.68 Å, 1 Mg at 1.95 Å, 1 Bi at 2.92 Å
O ×1 at 0.9311 0.3127 0.7339; neighbours 1 Mg at 2.08 Å, 2 Bi at 2.14 Å
O ×1 at 0.6642 0.2484 0.3848; neighbours 3 Bi at 2.08–2.47 Å
O ×1 at 0.2719 0.3870 0.6291; neighbours 3 Bi at 2.12–2.64 Å
Volume 562.9 Å³ per formula unit, formation energy -41.92 eV per formula unit

---

### MnBiAsO5
Space group P-1 (No. 2), 16 atoms in the conventional cell
Cell: a = 5.338 Å, b = 6.838 Å, c = 6.879 Å, α = 109.29 °, β = 109.49 °, γ = 95.88 °
Mn ×2 at 0.3236 0.3635 0.2129; neighbours 6 O at 2.11–2.33 Å
Bi ×2 at 0.0832 0.7559 0.5239; neighbours 5 O at 2.09–2.43 Å
As ×2 at 0.6500 0.1773 0.8792; neighbours 4 O at 1.67–1.69 Å
O ×2 at 0.2641 0.5029 0.5474; neighbours 2 Bi at 2.09–2.23 Å, 2 Mn at 2.14–2.33 Å
O ×2 at 0.4287 0.0828 0.2937; neighbours 1 As at 1.69 Å, 1 Mn at 2.24 Å, 1 Bi at 2.43 Å
O ×2 at 0.7802 0.3375 0.7768; neighbours 1 As at 1.69 Å, 1 Mn at 2.16 Å, 1 Bi at 2.33 Å
O ×2 at 0.6365 0.7602 0.0977; neighbours 1 As at 1.67 Å, 1 Mn at 2.11 Å
O ×2 at 0.9012 0.2154 0.1255; neighbours 1 As at 1.69 Å, 1 Mn at 2.17 Å, 1 Bi at 2.33 Å
Volume 108.5 Å³ per formula unit, formation energy -13.39 eV per formula unit

---

### NiBiAsO5
Space group P-1 (No. 2), 16 atoms in the conventional cell
Cell: a = 5.204 Å, b = 6.673 Å, c = 6.797 Å, α = 111.27 °, β = 107.45 °, γ = 95.46 °
Ni ×2 at 0.8305 0.3630 0.7352; neighbours 6 O at 2.03–2.12 Å
Bi ×2 at 0.4088 0.2349 0.9675; neighbours 5 O at 2.10–2.42 Å
As ×2 at 0.8425 0.8134 0.6124; neighbours 4 O at 1.67–1.71 Å
O ×2 at 0.7695 0.4996 0.0479; neighbours 2 Ni at 2.04–2.12 Å, 2 Bi at 2.10–2.23 Å
O ×2 at 0.2691 0.3496 0.2753; neighbours 1 As at 1.69 Å, 1 Ni at 2.05 Å, 1 Bi at 2.31 Å
O ×2 at 0.5836 0.7764 0.3740; neighbours 1 As at 1.68 Å, 1 Ni at 2.05 Å, 1 Bi at 2.31 Å
O ×2 at 0.0849 0.9173 0.2013; neighbours 1 As at 1.71 Å, 1 Ni at 2.12 Å, 1 Bi at 2.42 Å
O ×2 at 0.8640 0.2372 0.4261; neighbours 1 As at 1.67 Å, 1 Ni at 2.03 Å
Volume 102.1 Å³ per formula unit, formation energy -11.45 eV per formula unit

---

### Ni18Bi3AsS16
Space group I4/mmm (No. 139), 76 atoms in the conventional cell
Cell: a = 10.255 Å, c = 10.758 Å
Ni ×16 at 0.3567 0.3567 0.8792; neighbours 4 S at 2.27–2.38 Å, 1 As at 2.45 Å
Ni ×4 at 0.0000 0.5000 0.5000; neighbours 4 S at 2.28 Å
Ni ×16 at 0.3275 0.6725 0.6252; neighbours 4 S at 2.23–2.26 Å
Bi ×4 at 0.0000 0.5000 0.2500; neighbours 4 S at 2.79 Å
Bi ×2 at 0.0000 0.0000 0.0000
As ×2 at 0.5000 0.5000 0.0000; neighbours 8 Ni at 2.45 Å
S ×16 at 0.2716 0.5000 0.2601; neighbours 4 Ni at 2.23–2.27 Å, 1 Bi at 2.79 Å
S ×16 at 0.3493 0.1630 0.0000; neighbours 5 Ni at 2.26–2.38 Å
Volume 565.7 Å³ per formula unit, formation energy -16.88 eV per formula unit

---

### BiAsO4
Space group I4_1/a (No. 88), 24 atoms in the conventional cell, origin choice 2
Cell: a = 5.063 Å, c = 11.610 Å
Bi ×4 at 0.0000 0.2500 0.1250; neighbours 8 O at 2.40–2.48 Å
As ×4 at 0.5000 0.7500 0.1250; neighbours 4 O at 1.69 Å
O ×16 at 0.2545 0.8912 0.0473; neighbours 1 As at 1.69 Å, 2 Bi at 2.40–2.48 Å
Volume 74.4 Å³ per formula unit, formation energy -8.72 eV per formula unit
Same arrangement of atoms: KIO4, UGeO4, ZrSiO4, BaWO4

Na5Bi2C4AsO16 polymorphs (±4 kcal/mol)

a) P1, 365.1 Å³ per formula unit, relative energy 11.7 kcal/mol; a = 10.090 Å, b = 10.112 Å, c = 17.185 Å, α = 105.3 °, β = 91.1 °, γ = 118.8 °
   Na: 5 to 7 O at 2.16–3.03 Å
   Bi: 6 to 8 O at 2.15–2.88 Å
   As: 4 O at 1.67–1.70 Å
   C: 3 O at 1.23–1.33 Å
   O: 0 to 1 C at 1.23–1.33 Å, 0 to 2 Bi at 2.15–2.88 Å, 0 to 4 Na at 2.16–3.03 Å, 0 to 1 As at 1.67–1.70 Å
b) F222, 385.4 Å³ per formula unit, relative energy 54.7 kcal/mol; a = 14.212 Å, b = 14.577 Å, c = 14.882 Å
   Na: 6 O at 2.26–2.75 Å
   Bi: 6 O at 2.27–2.44 Å
   As: 4 O at 1.68 Å
   C: 3 O at 1.26–1.31 Å
   O: 0 to 1 C at 1.26–1.31 Å, 0 to 1 Bi at 2.27–2.44 Å, 1 to 3 Na at 2.26–2.75 Å, 0 to 1 As at 1.68 Å
c) P1, 361.1 Å³ per formula unit, relative energy 0.0 kcal/mol; a = 9.625 Å, b = 9.779 Å, c = 10.057 Å, α = 91.9 °, β = 115.0 °, γ = 118.3 °
   Na: 4 to 6 O at 2.17–2.96 Å
   Bi: 6 to 7 O at 2.11–2.91 Å
   As: 4 O at 1.66–1.75 Å
   C: 3 O at 1.24–1.35 Å
   O: 0 to 1 C at 1.24–1.35 Å, 0 to 2 Bi at 2.11–2.91 Å, 0 to 3 Na at 2.17–2.96 Å, 0 to 1 As at 1.66–1.75 Å
d) Cc, 361.3 Å³ per formula unit, relative energy 9.9 kcal/mol; a = 14.458 Å, b = 13.807 Å, c = 9.829 Å, β = 132.6 °
   Na: 5 to 7 O at 2.21–2.98 Å
   Bi: 6 to 8 O at 2.22–2.82 Å
   As: 4 O at 1.67–1.70 Å
   C: 3 O at 1.24–1.32 Å
   O: 0 to 1 C at 1.24–1.32 Å, 0 to 2 Bi at 2.22–2.82 Å, 0 to 4 Na at 2.21–2.98 Å, 0 to 1 As at 1.67–1.70 Å
e) P1, 360.6 Å³ per formula unit, relative energy 9.7 kcal/mol; a = 9.544 Å, b = 10.036 Å, c = 17.651 Å, α = 102.6 °, β = 94.4 °, γ = 116.8 °
   Na: 4 to 7 O at 2.16–3.04 Å
   Bi: 5 to 8 O at 2.14–2.91 Å
   As: 4 O at 1.66–1.74 Å
   C: 3 O at 1.24–1.34 Å
   O: 0 to 1 C at 1.24–1.34 Å, 0 to 4 Na at 2.16–3.04 Å, 0 to 2 Bi at 2.14–2.91 Å, 0 to 1 As at 1.66–1.74 Å

Crystal structures (±0.03 eV/atom)

Na2BiCAsO7
Space group P2_1/m (No. 11), 24 atoms in the conventional cell
Cell: a = 5.358 Å, b = 7.051 Å, c = 9.452 Å, β = 91.20 °
Na ×4; neighbours 6 O at 2.31–2.81 Å
Bi ×2; neighbours 6 O at 2.22–2.84 Å
As ×2; neighbours 4 O at 1.66–1.72 Å
C ×2; neighbours 3 O at 1.24–1.32 Å
O ×2; neighbours 1 C at 1.24 Å, 2 Na at 2.31 Å
O ×2; neighbours 1 C at 1.32 Å, 1 Bi at 2.22 Å, 2 Na at 2.42 Å
O ×2; neighbours 1 C at 1.30 Å, 1 Bi at 2.36 Å, 2 Na at 2.46 Å
O ×4; neighbours 1 As at 1.68 Å, 1 Bi at 2.27 Å, 1 Na at 2.37 Å
O ×2; neighbours 1 As at 1.72 Å, 1 Bi at 2.27 Å, 2 Na at 2.81 Å
O ×2; neighbours 1 As at 1.66 Å, 2 Na at 2.38 Å, 1 Bi at 2.84 Å
Volume 178.5 Å³ per formula unit, formation energy -1.699 eV/atom

CsICl2
Space group R-3m (No. 166), 12 atoms in the conventional cell
Cell: a = 6.185 Å, c = 12.143 Å
Cs ×3; neighbours 8 Cl at 3.53–3.61 Å
I ×3; neighbours 2 Cl at 2.54 Å
Cl ×6; neighbours 1 I at 2.54 Å, 4 Cs at 3.53–3.61 Å
Volume 134.1 Å³ per formula unit, formation energy -1.335 eV/atom

Na7Ti3TaSi6O24
Space group P1 (No. 1), 123 atoms in the conventional cell
Cell: a = 8.876 Å, b = 8.877 Å, c = 21.546 Å, α = 89.76 °, β = 89.89 °, γ = 60.04 °
Na: neighbours 6 to 8 O at 2.31–3.05 Å
Ta: neighbours 6 O at 1.89–2.04 Å
Ti: neighbours 6 O at 1.84–2.08 Å
Si: neighbours 4 O at 1.59–1.66 Å
O: neighbours 1 Si at 1.59–1.66 Å, 0 to 1 Ti at 1.84–2.08 Å, 1 to 3 Na at 2.31–3.05 Å, 0 to 1 Ta at 1.89–2.04 Å
Volume 490.2 Å³ per formula unit, formation energy -2.948 eV/atom

MgNiF4
Space group Cmmm (No. 65), 12 atoms in the conventional cell
Cell: a = 6.518 Å, b = 6.542 Å, c = 3.052 Å
Mg ×2; neighbours 6 F at 1.97 Å
Ni ×2; neighbours 6 F at 1.99 Å
F ×4; neighbours 1 Mg at 1.97 Å, 2 Ni at 2.00 Å
F ×4; neighbours 2 Mg at 1.98 Å, 1 Ni at 1.99 Å
Volume 65.1 Å³ per formula unit, formation energy -3.085 eV/atom

Crystal structures (±0.7 kcal/mol per atom)

BiAsO4
Space group P2_1/c (No. 14), 24 atoms in the conventional cell
Cell: a = 6.698 Å, b = 7.153 Å, c = 8.250 Å, β = 126.72 °
Bi ×4 at 0.8034 0.6311 0.2185; neighbours 8 O at 2.29–2.68 Å
As ×4 at 0.3148 0.6636 0.2024; neighbours 4 O at 1.67–1.71 Å
O ×4 at 0.6146 0.7075 0.3923; neighbours 1 As at 1.68 Å, 2 Bi at 2.47 Å
O ×4 at 0.3608 0.6022 0.0262; neighbours 1 As at 1.71 Å, 2 Bi at 2.33–2.39 Å
O ×4 at 0.1634 0.9969 0.7373; neighbours 1 As at 1.67 Å, 2 Bi at 2.50–2.68 Å
O ×4 at 0.1359 0.6421 0.6124; neighbours 1 As at 1.69 Å, 2 Bi at 2.29–2.62 Å
Volume 79.2 Å³ per formula unit, formation energy -201 kcal/mol

BiAs2O7
Space group Pc (No. 7), 40 atoms in the conventional cell
Cell: a = 7.398 Å, b = 9.170 Å, c = 9.265 Å, β = 114.08 °
Bi ×2 at 0.2043 0.5976 0.3345; neighbours 6 O at 2.21–2.51 Å
Bi ×2 at 0.7862 0.1133 0.1551; neighbours 6 O at 2.05–2.14 Å
As ×2 at 0.5210 0.3675 0.2443; neighbours 4 O at 1.64–1.74 Å
As ×2 at 0.4905 0.8854 0.2535; neighbours 4 O at 1.62–1.75 Å
As ×2 at 0.8684 0.4636 0.0146; neighbours 4 O at 1.64–1.71 Å
As ×2 at 0.1062 0.9709 0.4836; neighbours 4 O at 1.63–1.74 Å
O ×2 at 0.0741 0.5004 0.9889; neighbours 1 As at 1.67 Å, 1 Bi at 2.21 Å
O ×2 at 0.9370 0.0133 0.5570; neighbours 1 As at 1.70 Å, 1 Bi at 2.06 Å
O ×2 at 0.6796 0.2199 0.3028; neighbours 1 As at 1.73 Å, 1 Bi at 2.08 Å
O ×2 at 0.3795 0.7303 0.1921; neighbours 1 As at 1.62 Å, 1 Bi at 2.51 Å
O ×2 at 0.4818 0.3899 0.0567; neighbours 1 As at 1.65 Å, 1 Bi at 2.24 Å
O ×2 at 0.5319 0.9251 0.4441; neighbours 1 As at 1.70 Å, 1 Bi at 2.12 Å
O ×2 at 0.6614 0.5170 0.3430; neighbours 2 As at 1.71–1.74 Å
O ×2 at 0.3329 0.0252 0.1458; neighbours 2 As at 1.74 Å
O ×2 at 0.8659 0.7194 0.5460; neighbours 1 As at 1.70 Å, 1 Bi at 2.05 Å
O ×2 at 0.1097 0.1855 0.9010; neighbours 1 As at 1.63 Å, 1 Bi at 2.28 Å
O ×2 at 0.3358 0.6395 0.7983; neighbours 1 As at 1.64 Å, 1 Bi at 2.46 Å
O ×2 at 0.7004 0.0832 0.7247; neighbours 1 As at 1.70 Å, 1 Bi at 2.10 Å
O ×2 at 0.8680 0.4341 0.6598; neighbours 1 As at 1.64 Å, 1 Bi at 2.37 Å
O ×2 at 0.0656 0.8886 0.8541; neighbours 1 As at 1.70 Å, 1 Bi at 2.14 Å
Volume 143.4 Å³ per formula unit, formation energy -276 kcal/mol